Crystal structures (computed, ±0.03 eV/atom)

RbK2YV2O8
Space group P-3m1 (No. 164), 14 atoms in the conventional cell
Cell: a = 5.917 Å, c = 7.584 Å
K ×2 at 0.3333 0.6667 0.6848; neighbours 10 O at 2.58–3.18 Å
Rb ×1 at 0.0000 0.0000 0.0000; neighbours 12 O at 3.04–3.42 Å
Y ×1 at 0.0000 0.0000 0.5000; neighbours 6 O at 2.24 Å
V ×2 at 0.3333 0.6667 0.2429; neighbours 4 O at 1.65–1.74 Å
O ×2 at 0.3333 0.6667 0.0255; neighbours 1 V at 1.65 Å, 1 K at 2.58 Å, 3 Rb at 3.42 Å
O ×6 at 0.1749 0.8251 0.3238; neighbours 1 V at 1.74 Å, 1 Y at 2.24 Å, 3 K at 2.96–3.18 Å, 1 Rb at 3.04 Å
Volume 230.0 Å³ per formula unit, formation energy -2.754 eV/atom
Same arrangement of atoms: RbK2LuV2O8, RbK2HoV2O8, RbK2EuV2O8, RbK2ScV2O8

KReO2
Space group C2/c (No. 15), 32 atoms in the conventional cell
Cell: a = 9.180 Å, b = 9.181 Å, c = 7.324 Å, β = 128.30 °
K ×4 at 0.5000 0.5000 0.0000; neighbours 6 O at 2.57–2.78 Å
K ×4 at 0.7500 0.2500 0.0000; neighbours 6 O at 2.57–2.82 Å
Re ×4 at 0.5000 0.0000 0.0000; neighbours 4 O at 2.05 Å
Re ×4 at 0.2500 0.2500 0.0000; neighbours 4 O at 2.05 Å
O ×8 at 0.2312 0.4710 0.0205; neighbours 2 Re at 2.05 Å, 3 K at 2.58–2.78 Å
O ×8 at 0.5354 0.7785 0.0138; neighbours 2 Re at 2.05 Å, 3 K at 2.57–2.82 Å
Volume 60.5 Å³ per formula unit, formation energy -0.947 eV/atom

KRe3S4O4
Space group P-1 (No. 2), 24 atoms in the conventional cell
Cell: a = 7.727 Å, b = 8.550 Å, c = 8.651 Å, α = 62.97 °, β = 71.68 °, γ = 89.49 °
K ×2 at 0.0121 0.1455 0.2461; neighbours 4 O at 2.69–2.80 Å, 3 S at 3.28–3.55 Å
Re ×2 at 0.6304 0.5422 0.7070; neighbours 1 O at 1.68 Å, 4 S at 2.34 Å
Re ×2 at 0.1971 0.4181 0.7307; neighbours 1 O at 1.69 Å, 4 S at 2.34–2.36 Å
Re ×2 at 0.4493 0.8911 0.3312; neighbours 2 O at 1.72–1.75 Å, 4 S at 2.59–2.64 Å
S ×2 at 0.2580 0.2277 0.5980; neighbours 3 Re at 2.34–2.61 Å, 1 K at 3.28 Å
S ×2 at 0.3647 0.6707 0.6873; neighbours 3 Re at 2.34–2.64 Å, 1 K at 3.31 Å
S ×2 at 0.4202 0.2780 0.8526; neighbours 3 Re at 2.34–2.59 Å, 1 K at 3.55 Å
S ×2 at 0.2044 0.6213 0.4301; neighbours 3 Re at 2.35–2.63 Å
O ×2 at 0.6138 0.0612 0.1442; neighbours 1 Re at 1.72 Å
O ×2 at 0.7521 0.0301 0.5900; neighbours 1 Re at 1.75 Å, 2 K at 2.69–2.73 Å
O ×2 at 0.7203 0.5790 0.8436; neighbours 1 Re at 1.68 Å, 1 K at 2.80 Å
O ×2 at 0.9905 0.3547 0.9033; neighbours 1 Re at 1.69 Å, 1 K at 2.74 Å
Volume 238.6 Å³ per formula unit, formation energy -0.866 eV/atom

K2Re3S4O7
Space group P-1 (No. 2), 32 atoms in the conventional cell
Cell: a = 7.841 Å, b = 8.320 Å, c = 10.092 Å, α = 68.60 °, β = 72.85 °, γ = 79.53 °
K ×2 at 0.1072 0.5930 0.5961; neighbours 8 O at 2.68–3.25 Å, 1 S at 3.25 Å
K ×2 at 0.5441 0.6004 0.7274; neighbours 6 O at 2.66–3.47 Å, 2 S at 3.78–3.84 Å
Re ×2 at 0.1759 0.1937 0.8986; neighbours 1 O at 1.78 Å, 4 S at 2.37–2.45 Å, 2 Re at 2.66–2.76 Å
Re ×2 at 0.8678 0.1690 0.8508; neighbours 1 O at 1.80 Å, 4 S at 2.35–2.45 Å, 3 Re at 2.66–2.83 Å
Re ×2 at 0.8834 0.1257 0.1373; neighbours 1 O at 1.79 Å, 4 S at 2.38–2.42 Å, 3 Re at 2.76–2.83 Å
S ×2 at 0.1470 0.1619 0.6819; neighbours 1 O at 1.53 Å, 3 Re at 2.35–2.42 Å
S ×2 at 0.6336 0.0738 0.0740; neighbours 3 Re at 2.38–2.42 Å, 1 K at 3.78 Å
S ×2 at 0.1865 0.1105 0.1508; neighbours 3 Re at 2.40–2.45 Å
S ×2 at 0.9093 0.3927 0.9362; neighbours 3 Re at 2.39–2.45 Å, 2 K at 3.25–3.84 Å
O ×2 at 0.7843 0.2436 0.2624; neighbours 1 Re at 1.79 Å, 2 K at 2.66–2.68 Å
O ×2 at 0.5564 0.0798 0.5819; neighbours 1 O at 1.21 Å, 1 K at 3.47 Å
O ×2 at 0.0717 0.9603 0.4851; neighbours 1 O at 1.21 Å, 1 K at 2.84 Å
O ×2 at 0.5710 0.2281 0.5666; neighbours 1 O at 1.21 Å, 2 K at 2.90–3.11 Å
O ×2 at 0.3081 0.3719 0.7940; neighbours 1 Re at 1.78 Å, 2 K at 2.66–2.82 Å
O ×2 at 0.8132 0.7190 0.4780; neighbours 1 S at 1.53 Å, 3 K at 2.75–2.87 Å
O ×2 at 0.7902 0.3368 0.7033; neighbours 1 Re at 1.80 Å, 3 K at 2.68–3.25 Å
Volume 291.8 Å³ per formula unit, formation energy -0.748 eV/atom